Relaxed crystal structures (calculated, ±0.7 kcal/mol per atom)

TlBa2CuO5
Space group Pmm2 (No. 25), 9 atoms in the conventional cell
Cell: a = 3.773 Å, b = 9.572 Å, c = 3.805 Å
Ba ×2; neighbours 9 O at 2.69–2.85 Å
Tl ×1; neighbours 6 O at 2.07–3.10 Å
Cu ×1; neighbours 4 O at 1.89–1.91 Å
O ×1; neighbours 2 Cu at 1.89 Å, 4 Ba at 2.83–2.85 Å
O ×1; neighbours 2 Cu at 1.90 Å, 4 Ba at 2.83 Å
O ×2; neighbours 1 Tl at 2.07 Å, 4 Ba at 2.72–2.78 Å
O ×1; neighbours 4 Tl at 2.32–3.10 Å, 2 Ba at 2.69 Å
Volume 137.4 Å³ per formula unit, formation energy -365 kcal/mol

Tl3Ba6Cu6YO21
Space group Pm (No. 6), 37 atoms in the conventional cell
Cell: a = 3.720 Å, b = 13.187 Å, c = 11.110 Å, β = 91.54 °
Ba ×2; neighbours 9 O at 2.66–3.07 Å
Ba ×2; neighbours 9 O at 2.66–3.01 Å
Ba ×2; neighbours 9 O at 2.64–2.99 Å
Y ×1; neighbours 8 O at 2.32–2.37 Å
Tl ×1; neighbours 6 O at 2.11–3.06 Å
Tl ×1; neighbours 6 O at 2.06–3.06 Å
Tl ×1; neighbours 6 O at 2.03–3.09 Å
Cu ×2; neighbours 4 O at 1.83–2.00 Å
Cu ×2; neighbours 4 O at 1.82–1.97 Å
Cu ×2; neighbours 4 O at 1.82–1.91 Å
O ×2; neighbours 1 Tl at 2.11 Å, 4 Ba at 2.66–2.71 Å
O ×2; neighbours 1 Tl at 2.06 Å, 4 Ba at 2.68–2.77 Å
O ×2; neighbours 1 Tl at 2.03 Å, 4 Ba at 2.64–2.83 Å
O ×2; neighbours 2 Cu at 1.86–1.89 Å, 1 Y at 2.37 Å, 2 Ba at 2.83–2.99 Å
O ×2; neighbours 2 Cu at 1.88 Å, 1 Y at 2.36 Å, 2 Ba at 2.84–3.01 Å
O ×2; neighbours 2 Cu at 1.86–1.91 Å, 2 Ba at 2.80–2.92 Å
O ×2; neighbours 2 Cu at 1.97–2.00 Å, 2 Y at 2.32 Å, 2 Ba at 3.06 Å
O ×2; neighbours 2 Cu at 1.82 Å, 2 Ba at 2.67–2.69 Å
O ×2; neighbours 2 Cu at 1.83–1.86 Å, 2 Ba at 2.74–2.89 Å
O ×1; neighbours 4 Tl at 2.33–3.06 Å, 2 Ba at 2.78 Å
O ×1; neighbours 4 Tl at 2.35–3.09 Å, 2 Ba at 2.73 Å
O ×1; neighbours 4 Tl at 2.30–3.06 Å, 2 Ba at 2.71 Å
Volume 544.7 Å³ per formula unit, formation energy -1331 kcal/mol

Tl2Ba2Zn2Cu3O10
Space group I-4m2 (No. 119), 38 atoms in the conventional cell
Cell: a = 3.657 Å, c = 38.428 Å
Ba ×4; neighbours 9 O at 2.50–3.43 Å
Tl ×4; neighbours 6 O at 1.99–2.60 Å
Zn ×4; neighbours 4 O at 2.04–2.06 Å
Cu ×4; neighbours 4 O at 1.92–1.93 Å
Cu ×2; neighbours 4 O at 1.95 Å
O ×4; neighbours 2 Cu at 1.93 Å, 2 Ba at 2.50 Å
O ×4; neighbours 1 Tl at 1.99 Å, 4 Ba at 2.77 Å
O ×4; neighbours 2 Cu at 1.92 Å, 2 Zn at 2.04 Å, 2 Ba at 3.43 Å
O ×4; neighbours 5 Tl at 2.06–2.60 Å, 1 Ba at 3.27 Å
O ×4; neighbours 2 Cu at 1.95 Å, 2 Zn at 2.06 Å
Volume 256.9 Å³ per formula unit, formation energy -617 kcal/mol

BaCuTm2O5
Space group Pnma (No. 62), 36 atoms in the conventional cell
Cell: a = 12.042 Å, b = 5.606 Å, c = 7.037 Å
Ba ×4; neighbours 11 O at 2.61–3.22 Å
Tm ×4; neighbours 7 O at 2.23–2.34 Å
Tm ×4; neighbours 7 O at 2.26–2.33 Å
Cu ×4; neighbours 5 O at 1.97–2.20 Å
O ×4; neighbours 1 Cu at 2.20 Å, 2 Tm at 2.23–2.26 Å, 3 Ba at 2.61–2.81 Å
O ×8; neighbours 1 Cu at 2.01 Å, 3 Tm at 2.29–2.34 Å, 2 Ba at 2.92–2.96 Å
O ×8; neighbours 1 Cu at 1.97 Å, 3 Tm at 2.26–2.33 Å, 2 Ba at 3.03–3.22 Å
Volume 118.7 Å³ per formula unit, formation energy -640 kcal/mol

---

Isostructural Ba4Cu3EO9, E = Ce, Sm, Gd and Ho, Pm-3n (No. 223) (±0.03 eV per atom)

compound    a (Å)  volume per formula unit (Å³)  E–O distance (Å)  formation energy from the elements (eV per formula unit)
Ba4Cu3CeO9  8.110  266.7                         2.19              −40.22
Ba4Cu3SmO9  8.098  265.6                         2.23              −38.86
Ba4Cu3GdO9  8.079  263.7                         2.22              −39.03
Ba4Cu3HoO9  8.042  260.0                         2.19              −39.52